## Relaxed crystal structures (computed, ±0.05 eV/atom)

NaB6S4I6O8
Space group Pnma (No. 62), 200 atoms in the conventional cell
Cell: a = 19.621 Å, b = 19.810 Å, c = 11.359 Å
Na ×8; neighbours 6 O at 2.39–2.48 Å, 1 I at 3.54 Å
B ×8; neighbours 5 B at 1.78 Å, 1 I at 2.16 Å
B ×4; neighbours 5 B at 1.78 Å, 1 I at 2.16 Å
B ×8; neighbours 5 B at 1.78 Å, 1 I at 2.16 Å
B ×8; neighbours 5 B at 1.78 Å, 1 I at 2.16 Å
B ×8; neighbours 5 B at 1.78 Å, 1 I at 2.16 Å
B ×4; neighbours 5 B at 1.78 Å, 1 I at 2.16 Å
B ×4; neighbours 5 B at 1.78 Å, 1 I at 2.17 Å
B ×4; neighbours 5 B at 1.78 Å, 1 I at 2.16 Å
S ×8; neighbours 2 O at 1.43 Å
S ×8; neighbours 2 O at 1.43 Å
S ×8; neighbours 2 O at 1.44 Å
S ×4; neighbours 2 O at 1.44 Å
S ×4; neighbours 2 O at 1.44 Å
I ×8; neighbours 1 B at 2.16 Å
I ×4; neighbours 1 B at 2.16 Å, 2 Na at 3.54 Å
I ×8; neighbours 1 B at 2.16 Å
I ×8; neighbours 1 B at 2.16 Å
I ×8; neighbours 1 B at 2.16 Å
I ×4; neighbours 1 B at 2.16 Å
I ×4; neighbours 1 B at 2.17 Å
I ×4; neighbours 1 B at 2.16 Å
O ×8; neighbours 1 S at 1.43 Å
O ×8; neighbours 1 S at 1.44 Å, 1 Na at 2.45 Å
O ×8; neighbours 1 S at 1.43 Å
O ×8; neighbours 1 S at 1.44 Å, 1 Na at 2.39 Å
O ×8; neighbours 1 S at 1.44 Å, 1 Na at 2.45 Å
O ×8; neighbours 1 S at 1.44 Å, 1 Na at 2.40 Å
O ×8; neighbours 1 S at 1.44 Å, 1 Na at 2.48 Å
O ×8; neighbours 1 S at 1.44 Å, 1 Na at 2.43 Å
Volume 551.9 Å³ per formula unit, formation energy -0.806 eV/atom

---

K2Al2Sb3
Space group P2_1/c (No. 14), 56 atoms in the conventional cell
Cell: a = 14.667 Å, b = 7.203 Å, c = 16.486 Å, β = 90.55 °
K ×4; neighbours 6 Sb at 3.44–3.67 Å, 1 Al at 3.66 Å, 7 K at 4.05–4.86 Å
K ×4; neighbours 6 Sb at 3.42–3.79 Å, 1 Al at 3.72 Å, 7 K at 4.03–4.82 Å
K ×4; neighbours 2 Al at 3.43–3.55 Å, 7 Sb at 3.52–4.06 Å, 5 K at 4.05–4.86 Å
K ×4; neighbours 7 Sb at 3.35–4.04 Å, 2 Al at 3.46–3.54 Å, 5 K at 3.80–4.70 Å
Al ×4; neighbours 4 Sb at 2.65–2.77 Å, 1 K at 3.72 Å
Al ×4; neighbours 4 Sb at 2.69 Å, 2 K at 3.43–3.55 Å
Al ×4; neighbours 4 Sb at 2.65–2.72 Å, 1 K at 3.66 Å
Al ×4; neighbours 4 Sb at 2.70–2.75 Å, 2 K at 3.46–3.54 Å
Sb ×4; neighbours 3 Al at 2.69 Å, 5 K at 3.50–4.06 Å
Sb ×4; neighbours 3 Al at 2.65–2.77 Å, 4 K at 3.42–3.67 Å
Sb ×4; neighbours 3 Al at 2.65–2.72 Å, 4 K at 3.37–3.96 Å
Sb ×4; neighbours 2 Al at 2.70–2.75 Å, 1 Sb at 2.88 Å, 4 K at 3.45–3.55 Å
Sb ×4; neighbours 3 Al at 2.70–2.73 Å, 5 K at 3.55–4.04 Å
Sb ×4; neighbours 2 Al at 2.67–2.70 Å, 1 Sb at 2.88 Å, 4 K at 3.35–3.79 Å
Volume 217.7 Å³ per formula unit, formation energy -0.474 eV/atom

---

MgMn2Se4O12
Space group P1 (No. 1), 19 atoms in the conventional cell
Cell: a = 5.327 Å, b = 6.701 Å, c = 7.693 Å, α = 90.97 °, β = 93.54 °, γ = 96.06 °
Mg ×1; neighbours 5 O at 2.00–2.08 Å
Mn ×1; neighbours 6 O at 1.87–2.64 Å
Mn ×1; neighbours 6 O at 1.87–2.17 Å
Se ×1; neighbours 3 O at 1.68–1.72 Å
Se ×1; neighbours 3 O at 1.67–1.74 Å
Se ×1; neighbours 3 O at 1.67–1.75 Å
Se ×1; neighbours 3 O at 1.67–1.76 Å
O ×1; neighbours 1 Se at 1.76 Å, 1 Mg at 2.00 Å, 1 Mn at 2.01 Å
O ×1; neighbours 1 Se at 1.75 Å, 1 Mn at 1.97 Å, 1 Mg at 2.06 Å
O ×1; neighbours 1 Se at 1.68 Å, 1 Mn at 1.89 Å
O ×1; neighbours 1 Se at 1.72 Å, 1 Mn at 1.87 Å
O ×1; neighbours 1 Se at 1.69 Å, 1 Mn at 1.95 Å
O ×1; neighbours 1 Se at 1.67 Å, 1 Mg at 2.05 Å, 1 Mn at 2.64 Å
O ×1; neighbours 1 Se at 1.74 Å, 1 Mn at 1.87 Å
O ×1; neighbours 1 Se at 1.72 Å, 1 Mg at 2.03 Å, 1 Mn at 2.17 Å
O ×1; neighbours 1 Se at 1.70 Å, 1 Mn at 1.94 Å
O ×1; neighbours 1 Se at 1.67 Å, 1 Mn at 2.14 Å
O ×1; neighbours 1 Se at 1.67 Å, 1 Mn at 2.08 Å
O ×1; neighbours 1 Se at 1.72 Å, 1 Mn at 1.99 Å, 1 Mg at 2.08 Å
Volume 272.5 Å³ per formula unit, formation energy -1.409 eV/atom